# Relaxed crystal structure (computed, from a machine-learned potential, ±5 kJ/mol per atom)

Sc4Co7Ge6
Space group Im-3m (No. 229), 34 atoms in the conventional cell
Cell: a = 7.827 Å
Sc ×8 at 0.2500 0.2500 0.7500
Co ×12 at 0.5000 0.0000 0.7500
Co ×2 at 0.5000 0.5000 0.5000
Ge ×12 at 0.0000 0.0000 0.6837
Volume 239.7 Å³ per formula unit, formation energy -1089 kJ/mol
Same arrangement of atoms: Hf4Co7Ge6, Tb4Rh7Sb6, Zr4Co7Ge6, Ti4Co7Ge6